# Polymorphs of LiVS2 (calculated, machine-learned potential, ±7 meV/atom)

1) R-3m, 62.4 Å³ per formula unit, energy above the lowest 12 meV/atom
   Li: 6 S at 2.56 Å
   V: 6 S at 2.44 Å
   S: 3 V at 2.44 Å, 3 Li at 2.56 Å
2) P-3m1, 61.6 Å³ per formula unit, energy above the lowest 0 meV/atom
   Li: 6 S at 2.56 Å
   V: 6 S at 2.43 Å
   S: 3 V at 2.43 Å, 3 Li at 2.56 Å